# Relaxed crystal structures (computed, ±0.07 eV/atom)

PuPd2Al3
Space group P6/mmm (No. 191), 6 atoms in the conventional cell
Cell: a = 5.396 Å, c = 4.160 Å
Pu ×1 at 0.0000 0.0000 0.0000; neighbours 6 Pd at 3.12 Å, 12 Al at 3.41 Å, 2 Pu at 4.16 Å
Al ×3 at 0.0000 0.5000 0.5000; neighbours 4 Pd at 2.60 Å, 4 Al at 2.70 Å, 4 Pu at 3.41 Å
Pd ×2 at 0.6667 0.3333 0.0000; neighbours 6 Al at 2.60 Å, 3 Pd at 3.12 Å, 3 Pu at 3.12 Å
Volume 104.9 Å³ per formula unit, formation energy -0.780 eV/atom
Same arrangement of atoms: SrPd2Ag3, TbNi3Cu2, UPd2Ga3, CeNi3Zn2

---

PuPd5Al2
Space group I4/mmm (No. 139), 16 atoms in the conventional cell
Cell: a = 4.142 Å, c = 14.622 Å
Pu ×2 at 0.5000 0.5000 0.5000; neighbours 12 Pd at 2.93–2.97 Å, 2 Al at 3.71 Å, 4 Pu at 4.14 Å
Al ×4 at 0.5000 0.5000 0.2463; neighbours 8 Pd at 2.54–2.60 Å, 4 Al at 2.93 Å, 1 Pu at 3.71 Å
Pd ×8 at 0.5000 0.0000 0.3543; neighbours 4 Al at 2.54–2.60 Å, 7 Pd at 2.93–3.05 Å, 2 Pu at 2.97 Å
Pd ×2 at 0.0000 0.0000 0.5000; neighbours 4 Pu at 2.93 Å, 8 Pd at 2.97 Å
Volume 125.5 Å³ per formula unit, formation energy -0.876 eV/atom
Same arrangement of atoms: LuPd5Al2, NpPd5Al2, UPd5Al2, YPd5Al2